# Relaxed crystal structures (calculated, ±0.05 eV per atom)

Nd3Ru2Ge2
Space group Pbcm (No. 57), 28 atoms in the conventional cell
Cell: a = 5.658 Å, b = 7.857 Å, c = 13.539 Å
Nd ×8 at 0.8470 0.4029 0.5977; neighbours 4 Ru at 2.85–3.14 Å, 5 Ge at 3.09–3.49 Å, 9 Nd at 3.51–4.97 Å
Nd ×4 at 0.6280 0.7626 0.7500; neighbours 4 Ru at 3.02–3.21 Å, 5 Ge at 3.04–3.39 Å, 8 Nd at 3.56–4.19 Å
Ge ×4 at 0.3762 0.2500 0.5000; neighbours 4 Ru at 2.54–2.59 Å, 8 Nd at 3.21–3.49 Å
Ge ×4 at 0.1338 0.6108 0.7500; neighbours 2 Ru at 2.57 Å, 7 Nd at 3.04–3.10 Å
Ru ×8 at 0.3565 0.5320 0.9092; neighbours 3 Ge at 2.54–2.59 Å, 6 Nd at 2.85–3.21 Å, 1 Ru at 2.99 Å
Volume 150.5 Å³ per formula unit, formation energy -4.86 eV per formula unit

Nd6Ge3S14
Space group P3 (No. 143), 23 atoms in the conventional cell
Cell: a = 10.126 Å, c = 5.709 Å
Nd ×3 at 0.5649 0.0239 0.2429; neighbours 8 S at 2.84–3.08 Å
Nd ×3 at 0.1009 0.3070 0.7519; neighbours 8 S at 2.84–3.07 Å
Ge ×1 at 0.6667 0.3333 0.8265; neighbours 4 S at 2.17–2.22 Å
Ge ×1 at 0.0000 0.0000 0.3351; neighbours 4 S at 2.17–2.22 Å
Ge ×1 at 0.3333 0.6667 0.4895; neighbours 3 S at 2.64 Å
S ×3 at 0.4379 0.1854 0.9826; neighbours 1 Ge at 2.22 Å, 3 Nd at 2.85–2.97 Å
S ×3 at 0.2294 0.1485 0.4883; neighbours 1 Ge at 2.22 Å, 3 Nd at 2.85–3.01 Å
S ×1 at 0.6667 0.3333 0.4473; neighbours 1 Ge at 2.17 Å, 3 Nd at 3.00 Å
S ×1 at 0.0000 0.0000 0.9549; neighbours 1 Ge at 2.17 Å, 3 Nd at 2.98 Å
S ×3 at 0.4972 0.9218 0.7277; neighbours 1 Ge at 2.64 Å, 4 Nd at 2.84–3.08 Å
S ×3 at 0.1650 0.4073 0.2366; neighbours 4 Nd at 2.84–3.07 Å
Volume 507.0 Å³ per formula unit, formation energy -40.10 eV per formula unit
Same arrangement of atoms: Sm6Ge3S14

Nd4Ge3S12
Space group R3c (No. 161), 114 atoms in the conventional cell
Cell: a = 19.148 Å, c = 7.900 Å
Nd ×18 at 0.7680 0.7723 0.7070; neighbours 9 S at 2.82–3.66 Å
Nd ×6 at 0.6667 0.3333 0.3334; neighbours 9 S at 2.84–3.34 Å
Ge ×18 at 0.1459 0.6791 0.3232; neighbours 4 S at 2.20–2.24 Å
S ×18 at 0.7796 0.5339 0.8307; neighbours 1 Ge at 2.20 Å, 3 Nd at 2.95–3.34 Å
S ×18 at 0.7289 0.7245 0.3566; neighbours 1 Ge at 2.20 Å, 3 Nd at 2.82–3.66 Å
S ×18 at 0.4568 0.7278 0.4175; neighbours 1 Ge at 2.24 Å, 3 Nd at 2.84–2.86 Å
S ×18 at 0.5577 0.5128 0.3266; neighbours 1 Ge at 2.20 Å, 3 Nd at 2.86–3.54 Å
Volume 418.0 Å³ per formula unit, formation energy -28.64 eV per formula unit
Same arrangement of atoms: Ce4Si3S12, La4Ge3S12, Sm4Si3S12, Gd4Ge3S12

NdScGe
Space group I4/mmm (No. 139), 12 atoms in the conventional cell
Cell: a = 4.285 Å, c = 15.812 Å
Nd ×4 at 0.5000 0.5000 0.1768; neighbours 5 Ge at 3.15 Å, 4 Sc at 3.52 Å, 8 Nd at 3.81–4.29 Å
Sc ×4 at 0.0000 0.5000 0.0000; neighbours 4 Ge at 2.90 Å, 4 Sc at 3.03 Å, 4 Nd at 3.52 Å
Ge ×4 at 0.0000 0.0000 0.1233; neighbours 4 Sc at 2.90 Å, 5 Nd at 3.15 Å
Volume 72.6 Å³ per formula unit, formation energy -2.45 eV per formula unit
Same arrangement of atoms: LaScSb, CeScSi, GdTiGe, SmTiGe

Nd6Ge3Se14
Space group P3 (No. 143), 23 atoms in the conventional cell
Cell: a = 10.529 Å, c = 5.978 Å
Nd ×3 at 0.2287 0.3571 0.2434; neighbours 8 Se at 2.95–3.23 Å
Nd ×3 at 0.7710 0.6413 0.7493; neighbours 8 Se at 2.95–3.21 Å
Ge ×1 at 0.3333 0.6667 0.8278; neighbours 4 Se at 2.30–2.37 Å
Ge ×1 at 0.6667 0.3333 0.3346; neighbours 4 Se at 2.31–2.36 Å
Ge ×1 at 0.0000 0.0000 0.4863; neighbours 6 Se at 2.77–2.83 Å
Se ×1 at 0.3333 0.6667 0.4423; neighbours 1 Ge at 2.30 Å, 3 Nd at 3.11 Å
Se ×1 at 0.6667 0.3333 0.9483; neighbours 1 Ge at 2.31 Å, 3 Nd at 3.09 Å
Se ×3 at 0.0990 0.5166 0.9871; neighbours 1 Ge at 2.37 Å, 3 Nd at 2.97–3.11 Å
Se ×3 at 0.9014 0.4838 0.4915; neighbours 1 Ge at 2.36 Å, 3 Nd at 2.97–3.14 Å
Se ×3 at 0.1629 0.2571 0.7261; neighbours 1 Ge at 2.77 Å, 4 Nd at 2.95–3.23 Å
Se ×3 at 0.8334 0.7400 0.2349; neighbours 1 Ge at 2.83 Å, 4 Nd at 2.95–3.21 Å
Volume 574.0 Å³ per formula unit, formation energy -36.02 eV per formula unit

NdSiGe
Space group Imma (No. 74), 12 atoms in the conventional cell
Cell: a = 4.084 Å, b = 4.087 Å, c = 15.045 Å
Nd ×4 at 0.0000 0.2500 0.6287; neighbours 6 Ge at 3.13–3.35 Å, 6 Si at 3.15 Å, 8 Nd at 4.08–4.38 Å
Si ×4 at 0.5000 0.7500 0.7118; neighbours 2 Si at 2.34 Å, 1 Ge at 2.46 Å, 6 Nd at 3.15 Å
Ge ×4 at 0.5000 0.7500 0.5481; neighbours 1 Si at 2.46 Å, 2 Ge at 2.50 Å, 6 Nd at 3.13–3.35 Å
Volume 62.8 Å³ per formula unit, formation energy -2.01 eV per formula unit